Crystal structures (calculated, from a machine-learned potential, ±0.05 eV/atom)

Sm3In
Space group P6_3/mmc (No. 194), 8 atoms in the conventional cell
Cell: a = 6.901 Å, c = 5.547 Å
Sm ×6 at 0.3464 0.1732 0.7500; neighbours 12 Sm at 3.32–4.79 Å, 4 In at 3.37–3.45 Å
In ×2 at 0.6667 0.3333 0.2500; neighbours 12 Sm at 3.37–3.45 Å
Volume 114.4 Å³ per formula unit, formation energy -0.377 eV/atom

---

BaMgMn4O8
Space group C2 (No. 5), 28 atoms in the conventional cell
Cell: a = 14.223 Å, b = 3.202 Å, c = 9.752 Å, β = 132.73 °
Ba ×2 at 0.0000 0.5057 0.0000; neighbours 10 O at 2.73–3.27 Å
Mg ×2 at 0.5000 0.8975 0.5000; neighbours 6 O at 1.99–2.18 Å
Mn ×4 at 0.3482 0.1182 0.5395; neighbours 5 O at 1.91–2.12 Å
Mn ×4 at 0.6687 0.4082 0.8340; neighbours 6 O at 1.89–2.44 Å
O ×4 at 0.2051 0.8675 0.0599; neighbours 3 Mn at 1.89–2.18 Å, 2 Ba at 2.81–3.27 Å
O ×4 at 0.6274 0.4295 0.6018; neighbours 2 Mn at 1.91 Å, 2 Mg at 2.02–2.18 Å
O ×4 at 0.6664 0.6505 0.3464; neighbours 3 Mn at 1.91–2.12 Å, 2 Ba at 2.73–3.23 Å
O ×4 at 0.4711 0.0121 0.2733; neighbours 3 Mn at 1.92–2.44 Å, 1 Mg at 1.99 Å, 1 Ba at 2.96 Å
Volume 163.1 Å³ per formula unit, formation energy -2.248 eV/atom